# Relaxed crystal structures (computed, machine-learned potential, ±1.2 kcal/mol per atom)

### LiFe2HP2O8
Space group P2_1 (No. 4), 28 atoms in the conventional cell
Cell: a = 4.886 Å, b = 8.697 Å, c = 7.564 Å, β = 105.12 °
Li ×2; neighbours 5 O at 1.99–2.31 Å
Fe ×2; neighbours 5 O at 1.98–2.22 Å
Fe ×2; neighbours 5 O at 1.95–2.27 Å
P ×2; neighbours 4 O at 1.52–1.57 Å
P ×2; neighbours 4 O at 1.51–1.61 Å
H ×2; neighbours 1 O at 1.02 Å
O ×2; neighbours 1 P at 1.51 Å, 1 Fe at 2.05 Å, 1 Li at 2.11 Å
O ×2; neighbours 1 P at 1.55 Å, 2 Fe at 2.07–2.22 Å
O ×2; neighbours 1 P at 1.52 Å, 1 Fe at 1.95 Å, 1 Li at 2.31 Å
O ×2; neighbours 1 P at 1.57 Å, 2 Fe at 2.15–2.27 Å
O ×2; neighbours 1 P at 1.52 Å, 1 Li at 1.99 Å, 1 Fe at 2.05 Å
O ×2; neighbours 1 P at 1.52 Å, 1 Fe at 1.98 Å, 1 Li at 2.11 Å
O ×2; neighbours 1 H at 1.02 Å, 1 P at 1.61 Å, 1 Fe at 2.12 Å
O ×2; neighbours 1 P at 1.52 Å, 1 Li at 2.01 Å, 1 Fe at 2.05 Å
Volume 155.1 Å³ per formula unit, formation energy -692 kcal/mol

### NaHo3
Space group I4/mmm (No. 139), 8 atoms in the conventional cell
Cell: a = 4.893 Å, c = 10.327 Å
Na ×2; neighbours 12 Ho at 3.46–3.56 Å
Ho ×4; neighbours 8 Ho at 3.46–3.56 Å, 4 Na at 3.56 Å
Ho ×2; neighbours 4 Na at 3.46 Å, 8 Ho at 3.56 Å
Volume 123.6 Å³ per formula unit, formation energy 30 kcal/mol
Same arrangement of atoms: Zn3Ge, YbPu3, Al3Ge, Ir3Ni

### CdGe4C8N2S10
Space group P1 (No. 1), 25 atoms in the conventional cell
Cell: a = 8.144 Å, b = 8.424 Å, c = 9.130 Å, α = 78.58 °, β = 71.77 °, γ = 79.61 °
Cd ×1; neighbours 2 C at 2.04–2.12 Å, 1 S at 2.89 Å
Ge ×1; neighbours 4 S at 2.16–2.26 Å
Ge ×1; neighbours 3 S at 2.36–2.38 Å
Ge ×1; neighbours 4 S at 2.14–2.28 Å
Ge ×1; neighbours 4 S at 2.16–2.31 Å
C ×1; neighbours 1 C at 1.32 Å, 1 N at 1.45 Å, 1 S at 1.71 Å
C ×1; neighbours 1 C at 1.32 Å, 1 N at 1.50 Å, 1 S at 1.70 Å
C ×1; neighbours 1 C at 1.32 Å, 1 N at 1.47 Å, 1 S at 1.71 Å
C ×1; neighbours 1 C at 1.32 Å, 1 N at 1.47 Å, 1 S at 1.73 Å
C ×1; neighbours 1 N at 1.34 Å, 1 C at 1.40 Å, 1 S at 1.74 Å
C ×1; neighbours 1 C at 1.23 Å, 1 Cd at 2.04 Å
C ×1; neighbours 2 C at 1.23–1.40 Å
C ×1; neighbours 1 N at 1.17 Å, 1 Cd at 2.12 Å
S ×1; neighbours 2 Ge at 2.22–2.24 Å
S ×1; neighbours 2 Ge at 2.14–2.38 Å
S ×1; neighbours 2 Ge at 2.21 Å
S ×1; neighbours 2 Ge at 2.16–2.37 Å
S ×1; neighbours 1 C at 1.71 Å, 1 Ge at 2.26 Å
S ×1; neighbours 2 C at 1.73–1.74 Å
S ×1; neighbours 1 C at 1.70 Å, 1 Ge at 2.28 Å
S ×1; neighbours 1 C at 1.71 Å, 1 Ge at 2.31 Å, 1 Cd at 2.89 Å
S ×1; neighbours 2 Ge at 2.16–2.36 Å
S ×1; neighbours 2 Ge at 2.22 Å
N ×1; neighbours 4 C at 1.45–1.50 Å
N ×1; neighbours 2 C at 1.17–1.34 Å
Volume 578.4 Å³ per formula unit, formation energy 268 kcal/mol

### CaFeTiP3O12
Space group R3c (No. 161), 108 atoms in the conventional cell
Cell: a = 8.528 Å, c = 21.629 Å
Ca ×6; neighbours 6 O at 2.35–2.38 Å
Ti ×6; neighbours 6 O at 1.87–2.03 Å
Fe ×6; neighbours 6 O at 1.92–2.04 Å
P ×18; neighbours 4 O at 1.50–1.55 Å
O ×18; neighbours 1 P at 1.50 Å, 1 Fe at 1.92 Å
O ×18; neighbours 1 P at 1.54 Å, 1 Ti at 2.03 Å, 1 Ca at 2.38 Å
O ×18; neighbours 1 P at 1.52 Å, 1 Fe at 2.04 Å, 1 Ca at 2.35 Å
O ×18; neighbours 1 P at 1.55 Å, 1 Ti at 1.87 Å
Volume 227.0 Å³ per formula unit, formation energy -1141 kcal/mol
Same arrangement of atoms: NaMgFeS3O12, NaZnScS3O12, CaCuTiP3O12, NaAlTaP3O12